## CuNd2O4 polymorphs (computed, ±5 kJ/mol)

A) I4/mmm, 88.2 Å³ per formula unit, energy above the lowest 64.4 kJ/mol; a = 3.729 Å, c = 12.685 Å
   Nd (0.000, 0.000, 0.362): 9 O at 2.24–2.70 Å
   Cu (0.500, 0.500, 0.500): 6 O at 1.86–2.35 Å
   O (0.000, 0.000, 0.185): 5 Nd at 2.24–2.70 Å, 1 Cu at 2.35 Å
   O (0.000, 0.500, 0.000): 2 Cu at 1.86 Å, 4 Nd at 2.56 Å
B) Cmce, 89.9 Å³ per formula unit, energy above the lowest 52.6 kJ/mol; a = 5.229 Å, b = 12.564 Å, c = 5.476 Å
   Nd (0.000, 0.639, 0.016): 9 O at 2.24–3.27 Å
   Cu (0.500, 0.500, 0.000): 6 O at 1.90–2.38 Å
   O (0.250, 0.983, 0.250): 2 Cu at 1.90 Å, 4 Nd at 2.49–2.68 Å
   O (0.000, 0.813, 0.928): 5 Nd at 2.24–3.27 Å, 1 Cu at 2.38 Å
C) I4/mmm, 92.2 Å³ per formula unit, energy above the lowest 0.0 kJ/mol; a = 3.922 Å, c = 11.990 Å
   Nd (0.500, 0.500, 0.147): 8 O at 2.31–2.64 Å
   Cu (0.500, 0.500, 0.500): 4 O at 1.96 Å
   O (0.000, 0.500, 0.250): 4 Nd at 2.31 Å
   O (0.500, 0.000, 0.500): 2 Cu at 1.96 Å, 4 Nd at 2.64 Å

* * *

## Isostructural CuNd3LS7, L = Si, Ge and Sn, P6_3 (No. 173) (±0.03 eV per atom)

| compound | a (Å) | c (Å) | volume per formula unit (Å³) | L–S distance (Å) | formation energy from the elements (eV per formula unit) |
| --- | --- | --- | --- | --- | --- |
| CuNd3SiS7 | 10.069 | 5.691 | 249.8 | 2.09 | −22.13 |
| CuNd3GeS7 | 10.074 | 5.754 | 252.9 | 2.17 | −21.00 |
| CuNd3SnS7 | 10.059 | 5.932 | 259.9 | 2.34 | −20.76 |

* * *

## Relaxed crystal structures (±1.2 kcal/mol per atom)

Nd2Mn3Cu9P7
Space group P-6 (No. 174), 21 atoms in the conventional cell
Cell: a = 9.603 Å, c = 3.824 Å
Nd ×1 at 0.0000 0.0000 0.0000; neighbours 6 P at 2.94 Å, 12 Cu at 3.21–3.31 Å, 2 Nd at 3.82 Å
Nd ×1 at 0.6667 0.3333 0.5000; neighbours 6 P at 2.93 Å, 9 Cu at 3.20–3.25 Å, 3 Mn at 3.70 Å, 2 Nd at 3.82 Å
Mn ×3 at 0.4287 0.5399 0.5000; neighbours 5 P at 2.51–2.69 Å, 7 Cu at 2.76–2.92 Å, 2 Mn at 3.21 Å, 1 Nd at 3.70 Å
Cu ×3 at 0.3807 0.2899 0.0000; neighbours 4 P at 2.40–2.43 Å, 3 Cu at 2.61–2.76 Å, 2 Mn at 2.92 Å, 3 Nd at 3.20–3.31 Å
Cu ×3 at 0.6145 0.7844 0.0000; neighbours 4 P at 2.35–2.44 Å, 3 Cu at 2.61–2.68 Å, 4 Mn at 2.86–2.89 Å, 1 Nd at 3.21 Å
Cu ×3 at 0.7610 0.7086 0.5000; neighbours 4 P at 2.40–2.46 Å, 4 Cu at 2.68–2.76 Å, 1 Mn at 2.76 Å, 3 Nd at 3.21–3.25 Å
P ×3 at 0.6274 0.5422 0.0000; neighbours 5 Cu at 2.39–2.42 Å, 2 Mn at 2.69 Å, 2 Nd at 2.93 Å
P ×3 at 0.7486 0.9579 0.5000; neighbours 6 Cu at 2.40–2.46 Å, 1 Mn at 2.51 Å, 2 Nd at 2.94 Å
P ×1 at 0.3333 0.6667 0.0000; neighbours 3 Cu at 2.35 Å, 6 Mn at 2.66 Å
Volume 305.3 Å³ per formula unit, formation energy −281 kcal/mol

MgSnV3O8
Space group P1 (No. 1), 13 atoms in the conventional cell
Cell: a = 3.944 Å, b = 6.533 Å, c = 6.651 Å, α = 106.96 °, β = 90.10 °, γ = 107.11 °
Mg ×1 at 0.8451 0.6362 0.9906; neighbours 5 O at 1.96–2.04 Å
V ×1 at 0.4171 0.7863 0.3318; neighbours 6 O at 1.91–2.14 Å
V ×1 at 0.5420 0.1898 0.6920; neighbours 6 O at 1.70–2.32 Å
V ×1 at 0.3178 0.5901 0.6913; neighbours 6 O at 1.92–2.12 Å
Sn ×1 at 0.7158 0.3757 0.2960; neighbours 6 O at 1.95–2.36 Å
O ×1 at 0.1517 0.2491 0.6869; neighbours 3 V at 1.70–2.32 Å
O ×1 at 0.2571 0.4617 0.3657; neighbours 2 Sn at 2.06 Å, 2 V at 2.07–2.11 Å
O ×1 at 0.3742 0.6979 0.9949; neighbours 2 V at 1.92–2.14 Å, 2 Mg at 2.00 Å
O ×1 at 0.4448 0.8791 0.6413; neighbours 3 V at 1.88–1.96 Å
O ×1 at 0.5769 0.1040 0.3823; neighbours 2 V at 1.91–1.99 Å, 1 Sn at 1.95 Å
O ×1 at 0.6856 0.3086 0.9889; neighbours 1 V at 1.91 Å, 1 Sn at 1.96 Å, 1 Mg at 2.04 Å
O ×1 at 0.7819 0.5189 0.6684; neighbours 3 V at 2.01–2.13 Å, 1 Mg at 2.04 Å, 1 Sn at 2.36 Å
O ×1 at 0.8801 0.7125 0.2999; neighbours 1 Mg at 1.96 Å, 2 V at 2.02 Å, 1 Sn at 2.09 Å
Volume 155.9 Å³ per formula unit, formation energy −707 kcal/mol

* * *

## Mixtures of solids and their lowest-energy products at 0 K

NdF3 + RhF3: no products of lower energy found
PdSe2 + 2 Fe ⟶ FePd + FeSe2   -54 ± 18 kJ/mol
TcO2 + As2O5: no products of lower energy found
SbCl3 + 3 Cs ⟶ Sb + 3 CsCl   -941 ± 13 kJ/mol
Ce2S3 + Tb ⟶ 2 CeS + TbS   -173 ± 20 kJ/mol
YbCl3 + Ir: no products of lower energy found
CdS + SnS: no products of lower energy found
4 PuSe2 + Mo ⟶ MoSe2 + 2 Pu2Se3   -170 ± 50 kJ/mol

* * *

## Solid-state reactions, energies at 0 K

4 NdF3 + 3 HfS2 ⟶ 2 Nd2S3 + 3 HfF4
Formation energies (eV): NdF3 -17.610; HfS2 -5.339; Nd2S3 -12.107; HfF4 -20.118.
ΔE = 2×(-12.107) + 3×(-20.118) − 4×(-17.610) − 3×(-5.339) ≈ 1.89 ± 0.6 eV

3 CdO + 2 ScBr3 ⟶ 3 CdBr2 + Sc2O3
Formation energies (eV): CdO -2.66; ScBr3 -7.37; CdBr2 -3.16; Sc2O3 -19.93.
ΔE = 3×(-3.16) + 1×(-19.93) − 3×(-2.66) − 2×(-7.37) = -6.69 ± 0.2 eV

3 CaTe + 2 NdF3 ⟶ 3 CaF2 + Nd2Te3
Formation energies (eV): CaTe -3.788; NdF3 -17.610; CaF2 -12.776; Nd2Te3 -8.615.
ΔE = 3×(-12.776) + 1×(-8.615) − 3×(-3.788) − 2×(-17.610) ≈ -0.36 ± 0.4 eV

2 Na3N + 3 SrF2 ⟶ 6 NaF + Sr3N2
Formation energies (eV): Na3N 0.818; SrF2 -12.767; NaF -5.973; Sr3N2 -2.964.
ΔE = 6×(-5.973) + 1×(-2.964) − 2×(0.818) − 3×(-12.767) ≈ -2.14 ± 0.6 eV

* * *

## Nd3O2F5 polymorphs (±7 meV/atom)

A) Pm, 136.9 Å³ per formula unit, relative energy 9 meV/atom
   Nd: 2 to 4 O at 2.25–2.98 Å, 4 to 10 F at 2.33–3.21 Å
   O: 4 Nd at 2.25–2.98 Å
   F: 4 to 6 Nd at 2.33–3.21 Å

B) P1, 135.9 Å³ per formula unit, relative energy 0 meV/atom
   Nd: 1 to 4 O at 2.26–2.76 Å, 4 to 9 F at 2.32–2.81 Å
   O: 4 Nd at 2.26–2.76 Å
   F: 3 to 6 Nd at 2.32–2.81 Å